Mixtures of solids and their lowest-energy products at 0 K (calculated, machine-learned potential)

ReO2 + Ce → Re + CeO2   -157 ± 1.8 kcal/mol
2 H2S + Tc → 2 H2 + TcS2   -21 ± 9 kcal/mol
BiF3 + SmF3: no products of lower energy found
HfS2 + Cr2S3: no products of lower energy found
4 GaBr3 + 3 Th → 4 Ga + 3 ThBr4   -322 ± 9 kcal/mol
2 YbBr3 + Ho → HoBr2 + 2 YbBr2   -79 ± 4 kcal/mol
ThSe2 + Mg → MgSe + ThSe   -10 ± 4 kcal/mol
GaF3 + XeF6: no products of lower energy found
2 Sr3N2 + Ta3N5 → 3 Sr2TaN3   -175 ± 14 kcal/mol
2 NbCl5 + 5 Mn → 2 Nb + 5 MnCl2   -204 ± 8 kcal/mol


CCl4 + WCl6: no products of lower energy found
RhBr3 + Cr → Rh + CrBr3   -45 ± 2 kcal/mol
CeCl3 + Be: no products of lower energy found


Bi2Se3 + 3 Be → 2 Bi + 3 BeSe   -4.79 ± 0.3 eV
MgTe + Tl: no products of lower energy found
3 WSe2 + 4 Gd → 3 W + 2 Gd2Se3   -15.93 ± 0.5 eV
AuBr3 + DyBr3: no products of lower energy found
In2O3 + 3 Zn → 2 In + 3 ZnO   -1.33 ± 0.16 eV
ErI3 + PmI3: no products of lower energy found
Al2Se3 + 6 Cs → 2 Al + 3 Cs2Se   -6.36 ± 0.4 eV
3 YbF3 + Dy → DyF3 + 3 YbF2   -2.25 ± 0.3 eV
2 CuS + ZrS2 → Cu2S + ZrS3   -0.17 ± 0.16 eV
FeCl2 + AlCl3: no products of lower energy found